## Crystal structure (calculated, machine-learned potential, ±0.03 eV per atom)

Cs3B12AsF18
Space group Ia-3 (No. 206), 272 atoms in the conventional cell
Cell: a = 16.029 Å
Cs ×24; neighbours 12 F at 2.97–3.66 Å
B ×48; neighbours 1 F at 1.38 Å, 5 B at 1.78 Å
B ×48; neighbours 1 F at 1.37 Å, 5 B at 1.79 Å
As ×8; neighbours 6 F at 1.72 Å
F ×48; neighbours 1 B at 1.38 Å, 2 Cs at 3.14–3.16 Å
F ×48; neighbours 1 B at 1.37 Å, 1 Cs at 2.97 Å
F ×48; neighbours 1 As at 1.72 Å, 3 Cs at 3.21–3.66 Å
Volume 514.7 Å³ per formula unit, formation energy -73.61 eV per formula unit

## Crystal structure (±3 kJ/mol per atom)

Na3FeBAsO7
Space group P2_1/m (No. 11), 26 atoms in the conventional cell
Cell: a = 5.247 Å, b = 6.715 Å, c = 8.945 Å, β = 91.36 °
Na ×2 at 0.7588 0.7500 0.9261; neighbours 6 O at 2.30–2.90 Å
Na ×4 at 0.2445 0.0018 0.7574; neighbours 7 O at 2.22–2.96 Å
Fe ×2 at 0.7768 0.2500 0.6702; neighbours 6 O at 1.96–2.05 Å
B ×2 at 0.7258 0.2500 0.9376; neighbours 3 O at 1.34–1.40 Å
As ×2 at 0.7143 0.7500 0.5756; neighbours 4 O at 1.67–1.69 Å
O ×2 at 0.3108 0.7500 0.9151; neighbours 1 B at 1.34 Å, 4 Na at 2.22–2.90 Å
O ×2 at 0.9631 0.2500 0.8706; neighbours 1 B at 1.39 Å, 1 Fe at 2.02 Å, 3 Na at 2.30–2.46 Å
O ×2 at 0.5268 0.2500 0.8297; neighbours 1 B at 1.40 Å, 1 Fe at 1.96 Å, 3 Na at 2.31–2.68 Å
O ×4 at 0.7875 0.9458 0.6849; neighbours 1 As at 1.68 Å, 1 Fe at 2.05 Å, 3 Na at 2.50–2.96 Å
O ×2 at 0.3979 0.7500 0.5333; neighbours 1 As at 1.69 Å, 1 Fe at 2.02 Å, 2 Na at 2.76 Å
O ×2 at 0.1295 0.2500 0.5848; neighbours 1 As at 1.67 Å, 1 Fe at 2.02 Å, 2 Na at 2.34 Å
Volume 157.5 Å³ per formula unit, formation energy -2575 kJ/mol